# Crystal structures (calculated, machine-learned potential, ±0.03 eV per atom)

Li3VO3F
Space group P1 (No. 1), 32 atoms in the conventional cell
Cell: a = 7.037 Å, b = 7.110 Å, c = 7.120 Å, α = 109.72 °, β = 109.01 °, γ = 109.00 °
Li ×1 at 0.2422 0.7476 0.7220; neighbours 2 F at 1.96–2.24 Å, 4 O at 1.98–2.19 Å
Li ×1 at 0.2582 0.2796 0.2460; neighbours 4 O at 1.96–2.11 Å, 1 F at 2.14 Å
Li ×1 at 0.2154 0.4689 0.9798; neighbours 5 O at 1.94–2.24 Å, 1 F at 2.16 Å
Li ×1 at 0.0259 0.4912 0.2612; neighbours 4 O at 1.94–2.11 Å, 2 F at 2.18–2.30 Å
Li ×1 at 0.7541 0.4796 0.4903; neighbours 4 O at 1.97–2.38 Å, 2 F at 1.99–2.07 Å
Li ×1 at 0.5083 0.0186 0.2708; neighbours 2 F at 1.92–2.14 Å, 4 O at 2.02–2.12 Å
Li ×1 at 0.7564 0.2306 0.7415; neighbours 4 O at 1.99–2.10 Å, 2 F at 2.16–2.24 Å
Li ×1 at 0.0099 0.2432 0.4952; neighbours 6 O at 2.03–2.40 Å
Li ×1 at 0.4994 0.7552 0.5112; neighbours 6 O at 1.94–2.33 Å
Li ×1 at 0.4857 0.2344 0.9825; neighbours 5 O at 1.98–2.18 Å, 1 F at 2.08 Å
Li ×1 at 0.0216 0.0393 0.7608; neighbours 5 O at 1.95–2.43 Å, 1 F at 2.16 Å
Li ×1 at 0.2644 0.0062 0.5193; neighbours 4 O at 1.99–2.27 Å, 2 F at 2.09 Å
V ×1 at 0.4700 0.4867 0.7298; neighbours 3 O at 1.83–2.02 Å, 3 F at 2.04–2.15 Å
V ×1 at 0.7573 0.0359 0.0010; neighbours 5 O at 1.76–2.15 Å, 1 F at 2.32 Å
V ×1 at 0.0405 0.7702 0.0025; neighbours 5 O at 1.69–2.02 Å, 1 F at 2.33 Å
V ×1 at 0.7387 0.7562 0.2772; neighbours 3 O at 1.72–1.96 Å, 3 F at 1.98–2.19 Å
O ×1 at 0.7511 0.9879 0.4859; neighbours 1 V at 1.76 Å, 5 Li at 2.02–2.10 Å
O ×1 at 0.5178 0.9970 0.7613; neighbours 1 V at 1.83 Å, 5 Li at 1.94–2.07 Å
O ×1 at 0.5330 0.5192 0.2488; neighbours 1 V at 1.72 Å, 5 Li at 2.08–2.24 Å
O ×1 at 0.9920 0.2421 0.0008; neighbours 1 V at 1.82 Å, 5 Li at 1.94–1.99 Å
O ×1 at 0.2640 0.2596 0.7494; neighbours 1 V at 1.87 Å, 5 Li at 1.95–2.03 Å
O ×1 at 0.2169 0.7537 0.2263; neighbours 1 V at 1.74 Å, 5 Li at 2.06–2.33 Å
O ×1 at 0.7521 0.7526 0.7949; neighbours 3 V at 2.02 Å, 3 Li at 2.22–2.43 Å
O ×1 at 0.7533 0.2235 0.2339; neighbours 1 V at 1.76 Å, 5 Li at 2.02–2.18 Å
O ×1 at 0.9886 0.5302 0.7738; neighbours 1 V at 1.74 Å, 5 Li at 1.97–2.40 Å
O ×1 at 0.9594 0.9486 0.2206; neighbours 3 V at 1.96–2.15 Å, 2 Li at 2.15–2.27 Å
O ×1 at 0.2627 0.5023 0.5077; neighbours 1 V at 1.83 Å, 5 Li at 1.94–2.05 Å
O ×1 at 0.2341 0.9885 0.0039; neighbours 1 V at 1.69 Å, 5 Li at 2.11–2.19 Å
F ×1 at 0.4932 0.7440 0.0091; neighbours 3 V at 2.07–2.32 Å, 3 Li at 2.14–2.24 Å
F ×1 at 0.7393 0.5020 0.9985; neighbours 3 Li at 2.08–2.30 Å, 3 V at 2.15–2.33 Å
F ×1 at 0.9922 0.7502 0.4976; neighbours 5 Li at 1.96–2.18 Å, 1 V at 1.98 Å
F ×1 at 0.5019 0.2551 0.4965; neighbours 5 Li at 1.92–2.16 Å, 1 V at 2.04 Å
Volume 69.1 Å³ per formula unit, formation energy -20.42 eV per formula unit

Li2VOF5
Space group P3_1 (No. 144), 27 atoms in the conventional cell
Cell: a = 4.854 Å, c = 13.220 Å
Li ×3 at 0.6290 0.3176 0.1812; neighbours 5 F at 1.86–2.26 Å, 1 O at 2.36 Å
Li ×3 at 0.0390 0.0085 0.5137; neighbours 5 F at 1.82–2.17 Å, 1 O at 2.48 Å
V ×3 at 0.3560 0.6798 0.6718; neighbours 1 O at 1.58 Å, 5 F at 1.83–2.05 Å
O ×3 at 0.3606 0.9563 0.7362; neighbours 1 V at 1.58 Å, 2 Li at 2.36–2.48 Å
F ×3 at 0.2885 0.3373 0.2455; neighbours 1 V at 1.87 Å, 2 Li at 1.90 Å
F ×3 at 0.3529 0.3993 0.9154; neighbours 1 V at 1.86 Å, 2 Li at 1.92–1.99 Å
F ×3 at 0.3610 0.3393 0.5817; neighbours 2 Li at 1.82–1.86 Å, 1 V at 2.05 Å
F ×3 at 0.3406 0.0091 0.0774; neighbours 1 V at 1.84 Å, 2 Li at 2.00–2.17 Å
F ×3 at 0.3012 0.9538 0.4104; neighbours 1 V at 1.83 Å, 2 Li at 1.97–2.26 Å
Volume 89.9 Å³ per formula unit, formation energy -26.38 eV per formula unit

LiV2O3F
Space group Cc (No. 9), 56 atoms in the conventional cell
Cell: a = 13.226 Å, b = 8.310 Å, c = 5.861 Å, β = 115.86 °
Li ×4 at 0.3706 0.3806 0.1028; neighbours 2 F at 1.84–1.96 Å, 2 O at 1.93 Å
Li ×4 at 0.6315 0.3721 0.3884; neighbours 1 F at 1.85 Å, 3 O at 1.94–2.00 Å
V ×4 at 0.0067 0.7691 0.7734; neighbours 4 O at 1.91–2.10 Å, 2 F at 1.95–2.18 Å, 1 V at 2.84 Å
V ×4 at 0.2451 0.2539 0.5010; neighbours 5 O at 1.97–2.01 Å, 1 F at 2.13 Å, 2 V at 2.84–2.87 Å
V ×4 at 0.1258 0.4983 0.1252; neighbours 6 O at 1.92–2.16 Å, 1 V at 2.87 Å
V ×4 at 0.8742 0.4917 0.3675; neighbours 5 O at 1.95–2.09 Å, 1 F at 2.13 Å
O ×4 at 0.1224 0.7400 0.6522; neighbours 1 Li at 1.94 Å, 3 V at 1.96–1.99 Å
O ×4 at 0.8745 0.7454 0.8381; neighbours 1 Li at 1.93 Å, 3 V at 1.95–1.98 Å
O ×4 at 0.1209 0.7364 0.1100; neighbours 3 V at 1.91–2.01 Å, 1 Li at 1.94 Å
O ×4 at 0.9969 0.5168 0.7405; neighbours 5 V at 2.06–2.16 Å
O ×4 at 0.7669 0.5140 0.5107; neighbours 3 V at 1.95–2.01 Å, 1 Li at 2.00 Å
O ×4 at 0.2355 0.5091 0.9930; neighbours 3 V at 1.92–2.01 Å, 1 Li at 1.93 Å
F ×4 at 0.0019 0.9958 0.2613; neighbours 2 Li at 1.84 Å, 1 V at 1.95 Å
F ×4 at 0.8770 0.7480 0.3860; neighbours 1 Li at 1.96 Å, 3 V at 2.13–2.18 Å
Volume 72.5 Å³ per formula unit, formation energy -18.54 eV per formula unit

LiVOF3
Space group P1 (No. 1), 24 atoms in the conventional cell
Cell: a = 4.873 Å, b = 5.057 Å, c = 11.679 Å, α = 89.92 °, β = 89.94 °, γ = 89.52 °
Li ×1 at 0.5783 0.2620 0.3037; neighbours 4 F at 1.79–1.91 Å
Li ×1 at 0.5103 0.4569 0.6790; neighbours 3 F at 1.87–1.99 Å, 2 O at 2.39–2.41 Å
Li ×1 at 0.0767 0.7412 0.8048; neighbours 4 F at 1.79–1.91 Å
Li ×1 at 0.0098 0.5510 0.1787; neighbours 3 F at 1.86–2.00 Å, 2 O at 2.35–2.42 Å
V ×1 at 0.4503 0.0252 0.0594; neighbours 2 O at 1.65–2.18 Å, 4 F at 1.82–2.02 Å, 1 V at 2.87 Å
V ×1 at 0.5379 0.5043 0.9327; neighbours 2 O at 1.65–2.04 Å, 4 F at 1.90–2.03 Å, 1 V at 2.87 Å
V ×1 at 0.9495 0.9739 0.5592; neighbours 2 O at 1.65–2.18 Å, 4 F at 1.82–2.01 Å, 1 V at 2.87 Å
V ×1 at 0.0358 0.4944 0.4322; neighbours 2 O at 1.65–2.04 Å, 4 F at 1.90–2.03 Å, 1 V at 2.87 Å
O ×1 at 0.2811 0.3062 0.0408; neighbours 2 V at 1.65–2.04 Å, 1 Li at 2.42 Å
O ×1 at 0.1975 0.3252 0.5323; neighbours 2 V at 1.65–2.18 Å, 1 Li at 2.39 Å
O ×1 at 0.7797 0.6960 0.5407; neighbours 2 V at 1.65–2.04 Å, 1 Li at 2.41 Å
O ×1 at 0.6994 0.6702 0.0330; neighbours 2 V at 1.65–2.18 Å, 1 Li at 2.35 Å
F ×1 at 0.2808 0.4164 0.8122; neighbours 2 Li at 1.91 Å, 1 V at 1.94 Å
F ×1 at 0.2484 0.8328 0.1607; neighbours 1 V at 1.82 Å, 1 Li at 1.86 Å
F ×1 at 0.2810 0.8216 0.9345; neighbours 1 Li at 1.86 Å, 2 V at 1.97–2.03 Å
F ×1 at 0.2067 0.8298 0.4389; neighbours 2 V at 1.90–2.01 Å
F ×1 at 0.2014 0.8638 0.6693; neighbours 1 Li at 1.80 Å, 1 V at 1.86 Å
F ×1 at 0.2295 0.3726 0.3012; neighbours 2 Li at 1.79–2.00 Å, 1 V at 1.90 Å
F ×1 at 0.7778 0.5852 0.3115; neighbours 2 Li at 1.91 Å, 1 V at 1.94 Å
F ×1 at 0.7484 0.1687 0.6609; neighbours 1 V at 1.82 Å, 1 Li at 1.87 Å
F ×1 at 0.7793 0.1806 0.4344; neighbours 1 Li at 1.86 Å, 2 V at 1.97–2.03 Å
F ×1 at 0.7089 0.1661 0.9395; neighbours 2 V at 1.90–2.02 Å
F ×1 at 0.7010 0.1292 0.1699; neighbours 1 Li at 1.80 Å, 1 V at 1.86 Å
F ×1 at 0.7307 0.6267 0.8020; neighbours 2 Li at 1.79–1.99 Å, 1 V at 1.90 Å
Volume 72.0 Å³ per formula unit, formation energy -17.39 eV per formula unit

Li7VO5F
Space group P1 (No. 1), 14 atoms in the conventional cell
Cell: a = 5.149 Å, b = 5.256 Å, c = 5.688 Å, α = 91.06 °, β = 115.87 °, γ = 116.85 °
Li ×1 at 0.6304 0.0986 0.3795; neighbours 4 O at 1.86–2.06 Å
Li ×1 at 0.7347 0.5065 0.6276; neighbours 3 O at 1.80–1.95 Å, 1 F at 1.83 Å
Li ×1 at 0.7000 0.3620 0.0166; neighbours 4 O at 2.05–2.18 Å, 1 F at 2.19 Å
Li ×1 at 0.2787 0.6239 0.9815; neighbours 5 O at 1.99–2.46 Å, 1 F at 2.14 Å
Li ×1 at 0.8860 0.7945 0.3623; neighbours 4 O at 1.83–2.02 Å
Li ×1 at 0.2186 0.4628 0.3776; neighbours 1 F at 1.85 Å, 3 O at 1.90–2.00 Å
Li ×1 at 0.4219 0.9154 0.6613; neighbours 3 O at 1.87–2.02 Å, 1 F at 1.90 Å
V ×1 at 0.0516 0.0443 0.0076; neighbours 5 O at 1.80–2.09 Å, 1 F at 2.41 Å
O ×1 at 0.8462 0.2435 0.7690; neighbours 5 Li at 1.80–2.06 Å, 1 V at 1.96 Å
O ×1 at 0.4738 0.3877 0.2315; neighbours 1 V at 1.89 Å, 6 Li at 1.95–2.13 Å
O ×1 at 0.8372 0.0725 0.1881; neighbours 5 Li at 1.83–2.46 Å, 1 V at 1.85 Å
O ×1 at 0.1089 0.8878 0.7624; neighbours 1 V at 1.80 Å, 4 Li at 1.87–2.11 Å
O ×1 at 0.1742 0.7802 0.2515; neighbours 6 Li at 1.88–2.18 Å, 1 V at 2.09 Å
F ×1 at 0.5062 0.6032 0.7493; neighbours 5 Li at 1.83–2.19 Å, 1 V at 2.41 Å
Volume 119.0 Å³ per formula unit, formation energy -32.85 eV per formula unit

Li3VO2F2
Space group Pc (No. 7), 16 atoms in the conventional cell
Cell: a = 4.996 Å, b = 5.804 Å, c = 4.981 Å, β = 108.55 °
Li ×2 at 0.5067 0.8864 0.2472; neighbours 4 O at 2.03–2.15 Å, 2 F at 2.12 Å
Li ×2 at 0.4977 0.3589 0.2490; neighbours 2 O at 2.00–2.03 Å, 4 F at 2.01–2.18 Å
Li ×2 at 0.9967 0.6289 0.2469; neighbours 2 O at 2.00 Å, 4 F at 2.03–2.07 Å
V ×2 at 0.0029 0.1064 0.2561; neighbours 4 O at 1.92–2.00 Å, 2 F at 2.10 Å, 2 V at 2.78 Å
O ×2 at 0.2298 0.1239 0.9998; neighbours 2 V at 1.92–1.96 Å, 4 Li at 2.02–2.15 Å
O ×2 at 0.7615 0.1284 0.4935; neighbours 2 V at 1.94–2.00 Å, 4 Li at 2.00–2.06 Å
F ×2 at 0.7565 0.3720 0.0126; neighbours 5 Li at 2.01–2.18 Å, 1 V at 2.10 Å
F ×2 at 0.2483 0.3765 0.4950; neighbours 5 Li at 2.01–2.13 Å, 1 V at 2.11 Å
Volume 68.5 Å³ per formula unit, formation energy -22.16 eV per formula unit

Li3V4O3F9
Space group P1 (No. 1), 19 atoms in the conventional cell
Cell: a = 4.995 Å, b = 5.381 Å, c = 7.502 Å, α = 94.89 °, β = 91.42 °, γ = 92.01 °
Li ×1 at 0.9768 0.6018 0.2167; neighbours 3 F at 1.89–2.11 Å, 2 O at 1.94–2.18 Å
Li ×1 at 0.5128 0.0511 0.1946; neighbours 2 O at 1.92–2.16 Å, 3 F at 1.94–2.26 Å
Li ×1 at 0.4948 0.9277 0.8077; neighbours 3 F at 1.90–2.19 Å, 2 O at 1.93–2.27 Å
V ×1 at 0.9918 0.9933 0.5006; neighbours 1 O at 1.82 Å, 5 F at 1.96–2.05 Å
V ×1 at 0.5134 0.5155 0.4979; neighbours 1 O at 1.82 Å, 5 F at 1.92–2.05 Å
V ×1 at 0.4980 0.4965 0.9973; neighbours 2 O at 1.88–1.92 Å, 4 F at 1.95–2.07 Å
V ×1 at 0.0048 0.0030 0.9945; neighbours 2 O at 1.87–1.91 Å, 4 F at 1.97–2.05 Å
O ×1 at 0.8054 0.7008 0.4395; neighbours 2 V at 1.82 Å, 1 Li at 1.94 Å
O ×1 at 0.7033 0.8022 0.0545; neighbours 2 V at 1.91 Å, 3 Li at 1.92–2.27 Å
O ×1 at 0.3249 0.1805 0.9590; neighbours 2 V at 1.87 Å, 2 Li at 1.93–2.16 Å
F ×1 at 0.8517 0.0203 0.7512; neighbours 1 Li at 1.90 Å, 2 V at 1.97–2.02 Å
F ×1 at 0.8157 0.3167 0.0862; neighbours 2 Li at 1.89–2.26 Å, 2 V at 2.02–2.04 Å
F ×1 at 0.6874 0.1897 0.4185; neighbours 1 Li at 1.95 Å, 2 V at 2.00–2.03 Å
F ×1 at 0.6158 0.5053 0.7454; neighbours 2 V at 1.92–2.00 Å
F ×1 at 0.3497 0.5037 0.2524; neighbours 1 Li at 1.97 Å, 2 V at 1.99–2.07 Å
F ×1 at 0.3196 0.8329 0.5801; neighbours 1 Li at 1.92 Å, 2 V at 1.98–2.05 Å
F ×1 at 0.1914 0.3128 0.5498; neighbours 2 V at 1.96–1.98 Å
F ×1 at 0.1960 0.6886 0.9259; neighbours 2 V at 1.95–2.01 Å, 1 Li at 2.19 Å
F ×1 at 0.1451 0.9684 0.2494; neighbours 2 Li at 1.94–2.11 Å, 2 V at 2.05 Å
Volume 200.7 Å³ per formula unit, formation energy -55.75 eV per formula unit

Li4VO4F
Space group P2_1 (No. 4), 20 atoms in the conventional cell
Cell: a = 5.122 Å, b = 9.316 Å, c = 5.464 Å, β = 117.71 °
Li ×2 at 0.7723 0.4787 0.3458; neighbours 1 F at 1.83 Å, 3 O at 1.95–2.15 Å
Li ×2 at 0.5637 0.2572 0.9936; neighbours 1 F at 1.75 Å, 3 O at 1.94–1.97 Å
Li ×2 at 0.6040 0.4961 0.7973; neighbours 1 F at 1.83 Å, 3 O at 1.93–2.04 Å
Li ×2 at 0.8495 0.9649 0.0938; neighbours 1 F at 1.84 Å, 3 O at 1.96–2.05 Å
V ×2 at 0.7837 0.7809 0.6476; neighbours 4 O at 1.68–1.73 Å
O ×2 at 0.7297 0.8555 0.3399; neighbours 1 V at 1.72 Å, 3 Li at 1.97–2.00 Å
O ×2 at 0.5142 0.3156 0.3097; neighbours 1 V at 1.68 Å, 2 Li at 1.94–1.96 Å
O ×2 at 0.9234 0.3703 0.0888; neighbours 1 V at 1.73 Å, 4 Li at 1.97–2.15 Å
O ×2 at 0.1593 0.0976 0.3369; neighbours 1 V at 1.73 Å, 3 Li at 1.93–1.96 Å
F ×2 at 0.4918 0.5715 0.0429; neighbours 4 Li at 1.75–1.84 Å
Volume 115.4 Å³ per formula unit, formation energy -25.85 eV per formula unit